# Crystal structures (calculated, ±0.7 kcal/mol per atom)

### Ba11Os4O24
Space group I4_1/a (No. 88), 156 atoms in the conventional cell, origin choice 2
Cell: a = 12.193 Å, c = 16.557 Å
Ba ×16 at 0.2892 0.7234 0.5291; neighbours 8 O at 2.51–2.94 Å
Ba ×16 at 0.2918 0.4882 0.8643; neighbours 9 O at 2.64–3.08 Å
Ba ×8 at 0.0000 0.2500 0.3895; neighbours 10 O at 2.71–3.19 Å
Ba ×4 at 0.0000 0.2500 0.6250; neighbours 12 O at 2.92–3.12 Å
Os ×8 at 0.2500 0.2500 0.2500; neighbours 6 O at 1.85–1.91 Å
Os ×8 at 0.2500 0.2500 0.7500; neighbours 6 O at 1.90–2.00 Å
O ×16 at 0.8592 0.1387 0.7477; neighbours 1 Os at 1.90 Å, 5 Ba at 2.63–3.08 Å
O ×16 at 0.0119 0.4886 0.6143; neighbours 1 Os at 1.90 Å, 5 Ba at 2.71–3.19 Å
O ×16 at 0.1853 0.6517 0.6738; neighbours 1 Os at 1.91 Å, 4 Ba at 2.64–2.94 Å
O ×16 at 0.1340 0.6347 0.2385; neighbours 1 Os at 2.00 Å, 5 Ba at 2.71–3.12 Å
O ×16 at 0.0977 0.1183 0.9795; neighbours 1 Os at 1.90 Å, 3 Ba at 2.51–2.81 Å
O ×16 at 0.6739 0.6804 0.6683; neighbours 1 Os at 1.85 Å, 3 Ba at 2.62–2.80 Å
Volume 615.3 Å³ per formula unit, formation energy -2099 kcal/mol

### BaOsO9
Space group Pnma (No. 62), 44 atoms in the conventional cell
Cell: a = 7.377 Å, b = 5.063 Å, c = 17.346 Å
Ba ×4 at 0.7214 0.7500 0.6612; neighbours 11 O at 2.68–3.08 Å
Os ×4 at 0.2529 0.7500 0.5360; neighbours 6 O at 1.69–2.46 Å
O ×4 at 0.6085 0.7500 0.2325; neighbours 2 O at 1.34 Å, 2 Ba at 3.08 Å
O ×8 at 0.1970 0.5004 0.4706; neighbours 1 Os at 1.75 Å, 1 Ba at 2.68 Å
O ×8 at 0.4306 0.4860 0.5838; neighbours 1 O at 1.45 Å, 1 Os at 2.05 Å, 1 Ba at 2.86 Å
O ×4 at 0.0926 0.7500 0.6058; neighbours 1 Os at 1.69 Å, 1 Ba at 2.90 Å
O ×8 at 0.9827 0.4738 0.7455; neighbours 1 O at 1.34 Å, 2 Ba at 2.77–2.79 Å
O ×4 at 0.5369 0.7500 0.4616; neighbours 2 O at 1.45 Å, 1 Os at 2.46 Å
Volume 162.0 Å³ per formula unit, formation energy -184 kcal/mol

### Ba2ScOsO6
Space group Fm-3m (No. 225), 40 atoms in the conventional cell
Cell: a = 8.121 Å
Ba ×8 at 0.7500 0.2500 0.7500; neighbours 12 O at 2.87 Å
Sc ×4 at 0.5000 0.0000 0.0000; neighbours 6 O at 2.09 Å
Os ×4 at 0.0000 0.5000 0.5000; neighbours 6 O at 1.97 Å
O ×24 at 0.2423 0.0000 0.0000; neighbours 1 Os at 1.97 Å, 1 Sc at 2.09 Å, 4 Ba at 2.87 Å
Volume 133.9 Å³ per formula unit, formation energy -650 kcal/mol
Same arrangement of atoms: Cs2RbYI6, MgY2TiO6, K2HgInI6, Cs2AgGdCl6

### Ba2SmOsO6
Space group Fm-3m (No. 225), 40 atoms in the conventional cell
Cell: a = 8.423 Å
Ba ×8 at 0.7500 0.2500 0.7500; neighbours 12 O at 2.98 Å
Sm ×4 at 0.0000 0.0000 0.0000; neighbours 6 O at 2.25 Å
Os ×4 at 0.5000 0.0000 0.0000; neighbours 6 O at 1.96 Å
O ×24 at 0.5000 0.5000 0.2672; neighbours 1 Os at 1.96 Å, 1 Sm at 2.25 Å, 4 Ba at 2.98 Å
Volume 149.4 Å³ per formula unit, formation energy -629 kcal/mol
Same arrangement of atoms: Rb2KLaCl6, K2AgCeCl6, Cs2InSbF6, K2ScInI6

### Ba4P2O
Space group Cmce (No. 64), 28 atoms in the conventional cell
Cell: a = 7.104 Å, b = 16.488 Å, c = 7.433 Å
Ba ×8 at 0.0000 0.3234 0.9406; neighbours 1 O at 2.94 Å, 4 P at 3.17–3.63 Å
Ba ×8 at 0.7500 0.0175 0.7500; neighbours 2 O at 2.59 Å, 4 P at 3.31–3.51 Å
P ×8 at 0.5000 0.3653 0.9787; neighbours 8 Ba at 3.17–3.63 Å
O ×4 at 0.0000 0.5000 0.0000; neighbours 6 Ba at 2.59–2.94 Å
Volume 217.7 Å³ per formula unit, formation energy -272 kcal/mol

### BaP2O8
Space group C2/c (No. 15), 44 atoms in the conventional cell
Cell: a = 7.561 Å, b = 14.364 Å, c = 7.044 Å, β = 122.45 °
Ba ×4 at 0.5000 0.3756 0.2500; neighbours 12 O at 2.81–3.13 Å
P ×8 at 0.6916 0.1252 0.1340; neighbours 4 O at 1.52–1.53 Å
O ×8 at 0.2905 0.2105 0.2301; neighbours 1 P at 1.52 Å, 2 Ba at 2.81–3.13 Å
O ×8 at 0.2926 0.3674 0.4952; neighbours 1 P at 1.53 Å, 1 Ba at 2.89 Å
O ×8 at 0.9519 0.3831 0.4946; neighbours 1 P at 1.53 Å, 1 Ba at 2.89 Å
O ×8 at 0.1894 0.0404 0.2276; neighbours 1 P at 1.52 Å, 2 Ba at 2.81–3.11 Å
Volume 161.4 Å³ per formula unit, formation energy -459 kcal/mol

### BaP2O8
Space group P1 (No. 1), 66 atoms in the conventional cell
Cell: a = 8.333 Å, b = 9.998 Å, c = 12.913 Å, α = 105.35 °, β = 97.58 °, γ = 102.28 °
Ba: neighbours 9 to 11 O at 2.59–3.60 Å
P: neighbours 4 O at 1.47–1.62 Å
O: neighbours 0 to 2 P at 1.47–1.62 Å, 0 to 3 Ba at 2.59–3.60 Å, 0 to 1 O at 1.20 Å
Volume 165.5 Å³ per formula unit, formation energy -568 kcal/mol

### BaP2O6
Space group P2_12_12_1 (No. 19), 36 atoms in the conventional cell
Cell: a = 4.477 Å, b = 8.288 Å, c = 13.313 Å
Ba ×4 at 0.0106 0.9441 0.6228; neighbours 12 O at 2.75–3.61 Å
P ×4 at 0.9619 0.1773 0.3464; neighbours 4 O at 1.48–1.63 Å
P ×4 at 0.4574 0.9707 0.3947; neighbours 4 O at 1.48–1.60 Å
O ×4 at 0.5303 0.1591 0.6163; neighbours 1 P at 1.48 Å, 2 Ba at 2.79–2.93 Å
O ×4 at 0.5005 0.8668 0.7395; neighbours 1 P at 1.48 Å, 2 Ba at 2.76–2.84 Å
O ×4 at 0.5374 0.8800 0.4872; neighbours 1 P at 1.49 Å, 3 Ba at 2.83–3.06 Å
O ×4 at 0.3685 0.9565 0.9153; neighbours 2 P at 1.60–1.63 Å, 1 Ba at 2.93 Å
O ×4 at 0.8707 0.8604 0.8844; neighbours 2 P at 1.60 Å, 2 Ba at 3.49–3.61 Å
O ×4 at 0.0253 0.1183 0.7984; neighbours 1 P at 1.48 Å, 2 Ba at 2.75–2.90 Å
Volume 123.5 Å³ per formula unit, formation energy -595 kcal/mol